# Lowest-energy products of mixtures of solids, 0 K (calculated, machine-learned potential)

6 HgBr2 + 4 Bi = 3 BiBr + BiBr3 + 3 Hg2Br2   -1.32 ± 0.4 eV
Ca3N2 + 2 La = 3 Ca + 2 LaN   -1.43 ± 0.6 eV
3 ReO2 + 4 Pm = 3 Re + 2 Pm2O3   -24.14 ± 0.3 eV
WBr4 + HfBr4: no products of lower energy found


3 SnSe + 2 Pm -> 3 Sn + Pm2Se3   -8.20 ± 0.3 eV
Rb2S + CeS2 -> RbS + RbCeS2   -0.84 ± 0.14 eV